# Crystal structures (calculated, from a machine-learned potential, ±0.03 eV per atom)

Tb2S3
Space group Pnma (No. 62), 20 atoms in the conventional cell
Cell: a = 10.605 Å, b = 3.865 Å, c = 10.394 Å
Tb ×4; neighbours 8 S at 2.82–3.29 Å
Tb ×4; neighbours 7 S at 2.74–2.79 Å
S ×4; neighbours 5 Tb at 2.78–3.29 Å
S ×4; neighbours 5 Tb at 2.74–2.84 Å
S ×4; neighbours 5 Tb at 2.77–2.83 Å
Volume 106.5 Å³ per formula unit, formation energy -11.98 eV per formula unit

---

TbS2
Space group P4/nmm (No. 129), 6 atoms in the conventional cell
Cell: a = 3.848 Å, c = 7.877 Å
Tb ×2; neighbours 9 S at 2.82–2.89 Å
S ×2; neighbours 4 Tb at 2.89 Å
S ×2; neighbours 5 Tb at 2.82 Å
Volume 58.3 Å³ per formula unit, formation energy -5.84 eV per formula unit

---

TbS2
Space group P2_1/c (No. 14), 12 atoms in the conventional cell
Cell: a = 7.845 Å, b = 3.895 Å, c = 7.798 Å, β = 90.00 °
Tb ×4; neighbours 9 S at 2.75–3.04 Å
S ×4; neighbours 5 Tb at 2.75–3.00 Å
S ×4; neighbours 1 S at 2.14 Å, 4 Tb at 2.77–3.04 Å
Volume 59.6 Å³ per formula unit, formation energy -6.07 eV per formula unit

---

TbS
Space group Fm-3m (No. 225), 8 atoms in the conventional cell
Cell: a = 5.498 Å
Tb ×4; neighbours 6 S at 2.75 Å
S ×4; neighbours 6 Tb at 2.75 Å
Volume 41.5 Å³ per formula unit, formation energy -4.61 eV per formula unit